# Crystal structures (calculated, ±0.03 eV/atom)

### Mo2P3O12
Space group P1 (No. 1), 34 atoms in the conventional cell
Cell: a = 8.627 Å, b = 8.629 Å, c = 8.778 Å, α = 60.65 °, β = 60.59 °, γ = 60.08 °
Mo ×1 at 0.3589 0.3602 0.9243
Mo ×1 at 0.8569 0.8656 0.4218
Mo ×1 at 0.1399 0.1385 0.5774
Mo ×1 at 0.6432 0.6348 0.0769
P ×1 at 0.7490 0.4650 0.7540
P ×1 at 0.9627 0.2499 0.2512
P ×1 at 0.0370 0.7495 0.7487
P ×1 at 0.2466 0.5369 0.2491
P ×1 at 0.5324 0.9665 0.2492
P ×1 at 0.4666 0.0325 0.7478
O ×1 at 0.4197 0.5608 0.2285
O ×1 at 0.5079 0.8519 0.9053
O ×1 at 0.2818 0.0677 0.7349
O ×1 at 0.4332 0.2020 0.7954
O ×1 at 0.5101 0.1449 0.0832
O ×1 at 0.7121 0.9248 0.2761
O ×1 at 0.5354 0.8008 0.2323
O ×1 at 0.2868 0.5012 0.0726
O ×1 at 0.7827 0.6388 0.5936
O ×1 at 0.1316 0.2886 0.0825
O ×1 at 0.3610 0.0052 0.4246
O ×1 at 0.0774 0.7129 0.2581
O ×1 at 0.7868 0.4267 0.2405
O ×1 at 0.9393 0.0840 0.2553
O ×1 at 0.2179 0.3646 0.4167
O ×1 at 0.9951 0.1985 0.4283
O ×1 at 0.0098 0.7910 0.5721
O ×1 at 0.7342 0.4617 0.9334
O ×1 at 0.0715 0.9125 0.7392
O ×1 at 0.2164 0.5767 0.7640
O ×1 at 0.9232 0.2876 0.7127
O ×1 at 0.6280 0.0336 0.5688
O ×1 at 0.8663 0.7191 0.9192
O ×1 at 0.5787 0.4452 0.7624
Volume 233.3 Å³ per formula unit, formation energy −2.224 eV/atom

---

### Mo2P2O9
Space group Pnma (No. 62), 52 atoms in the conventional cell
Cell: a = 14.369 Å, b = 6.396 Å, c = 7.559 Å
Mo ×4 at 0.3688 0.7500 0.8572
Mo ×4 at 0.5000 0.5000 0.5000
P ×4 at 0.4348 0.2500 0.8662
P ×4 at 0.1870 0.7500 0.8968
O ×8 at 0.8755 0.0558 0.1038
O ×4 at 0.9792 0.2500 0.8246
O ×4 at 0.4510 0.7500 0.6318
O ×4 at 0.2513 0.7500 0.7285
O ×8 at 0.8744 0.4434 0.6223
O ×4 at 0.4893 0.7500 0.9976
O ×4 at 0.2391 0.2500 0.5421
Volume 173.7 Å³ per formula unit, formation energy −2.118 eV/atom

---

### MoP2O7
Space group P-1 (No. 2), 20 atoms in the conventional cell
Cell: a = 6.386 Å, b = 6.425 Å, c = 6.991 Å, α = 87.20 °, β = 63.54 °, γ = 87.86 °
Mo ×2 at 0.8836 0.6469 0.2031
P ×2 at 0.9345 0.1400 0.2910
P ×2 at 0.3346 0.6162 0.3417
O ×2 at 0.2884 0.8061 0.4910
O ×2 at 0.2921 0.4215 0.4832
O ×2 at 0.5899 0.6309 0.1776
O ×2 at 0.0733 0.6706 0.8633
O ×2 at 0.1434 0.0525 0.7802
O ×2 at 0.8179 0.3656 0.7739
O ×2 at 0.1563 0.1264 0.3016
Volume 128.2 Å³ per formula unit, formation energy −2.182 eV/atom

* * *

# Crystal structures (±3 kJ/mol per atom)

### MoPO5
Space group Fdd2 (No. 43), 112 atoms in the conventional cell
Cell: a = 12.315 Å, b = 16.162 Å, c = 7.000 Å
Mo ×16 at 0.8565 0.6339 0.1050; neighbours 6 O at 1.69–2.19 Å
P ×16 at 0.5003 0.7852 0.7476; neighbours 4 O at 1.52–1.55 Å
O ×16 at 0.9778 0.6616 0.9240; neighbours 1 P at 1.53 Å, 1 Mo at 2.01 Å
O ×16 at 0.5022 0.9233 0.2403; neighbours 2 Mo at 1.69–2.19 Å
O ×16 at 0.6513 0.9767 0.9761; neighbours 1 P at 1.54 Å, 1 Mo at 2.00 Å
O ×16 at 0.5188 0.6587 0.0759; neighbours 1 P at 1.52 Å, 1 Mo at 2.01 Å
O ×16 at 0.6018 0.7701 0.2686; neighbours 1 P at 1.55 Å, 1 Mo at 1.99 Å
Volume 87.1 Å³ per formula unit, formation energy -1449 kJ/mol

### Mo2P3O13
Space group Cc (No. 9), 72 atoms in the conventional cell
Cell: a = 10.647 Å, b = 14.455 Å, c = 8.703 Å, β = 126.34 °
Mo ×4 at 0.2543 0.9101 0.8225; neighbours 6 O at 1.66–2.19 Å
Mo ×4 at 0.7473 0.9113 0.6742; neighbours 6 O at 1.66–2.19 Å
P ×4 at 0.4425 0.7105 0.0600; neighbours 4 O at 1.48–1.59 Å
P ×4 at 0.5576 0.7087 0.4438; neighbours 4 O at 1.48–1.61 Å
P ×4 at 0.0002 0.5074 0.2516; neighbours 4 O at 1.51–1.56 Å
O ×4 at 0.5504 0.9450 0.4173; neighbours 1 P at 1.51 Å, 1 Mo at 2.02 Å
O ×4 at 0.3835 0.7797 0.9065; neighbours 1 P at 1.48 Å, 1 Mo at 2.19 Å
O ×4 at 0.1740 0.8621 0.9604; neighbours 1 P at 1.55 Å, 1 Mo at 1.97 Å
O ×4 at 0.1321 0.7236 0.1017; neighbours 1 P at 1.48 Å, 1 Mo at 2.19 Å
O ×4 at 0.4315 0.9488 0.0694; neighbours 1 P at 1.55 Å, 1 Mo at 1.92 Å
O ×4 at 0.3272 0.6374 0.0271; neighbours 1 P at 1.51 Å, 1 Mo at 2.04 Å
O ×4 at 0.8642 0.5684 0.2150; neighbours 1 P at 1.56 Å, 1 Mo at 1.91 Å
O ×4 at 0.8372 0.9875 0.2299; neighbours 1 Mo at 1.66 Å
O ×4 at 0.5927 0.6615 0.1100; neighbours 1 P at 1.56 Å, 1 Mo at 1.92 Å
O ×4 at 0.1590 0.9900 0.2630; neighbours 1 Mo at 1.66 Å
O ×4 at 0.1298 0.5681 0.2866; neighbours 1 P at 1.51 Å, 1 Mo at 2.02 Å
O ×4 at 0.4983 0.7634 0.2511; neighbours 2 P at 1.59–1.61 Å
O ×4 at 0.4185 0.6583 0.4097; neighbours 1 P at 1.51 Å, 1 Mo at 2.03 Å
Volume 269.7 Å³ per formula unit, formation energy -3852 kJ/mol